## Crystal structure (computed, machine-learned potential, ±0.03 eV per atom)

Rb2ZnBr4
Space group Pc (No. 7), 168 atoms in the conventional cell
Cell: a = 15.166 Å, b = 28.708 Å, c = 15.140 Å, β = 119.91 °
Rb: neighbours 8 to 10 Br at 3.33–4.44 Å
Zn: neighbours 4 Br at 2.37–2.44 Å
Br: neighbours 1 Zn at 2.37–2.44 Å, 3 to 5 Rb at 3.33–4.44 Å
Volume 238.1 Å³ per formula unit, formation energy -11.73 eV per formula unit